Crystal structures (computed, from a machine-learned potential, ±5 kJ/mol per atom)

Eu3B2O6F3
Space group C2/c (No. 15), 56 atoms in the conventional cell
Cell: a = 12.719 Å, b = 6.208 Å, c = 8.262 Å, β = 97.26 °
Eu ×8 at 0.8231 0.1057 0.3217; neighbours 2 F at 2.28–2.52 Å, 7 O at 2.32–2.63 Å
Eu ×4 at 0.0000 0.5992 0.2500; neighbours 4 O at 2.36 Å, 5 F at 2.36–2.58 Å
B ×8 at 0.6803 0.0921 0.0221; neighbours 3 O at 1.37–1.39 Å
O ×8 at 0.8508 0.3951 0.1427; neighbours 1 B at 1.37 Å, 3 Eu at 2.36–2.62 Å
O ×8 at 0.7399 0.4447 0.4252; neighbours 1 B at 1.39 Å, 3 Eu at 2.32–2.55 Å
O ×8 at 0.6496 0.2291 0.1373; neighbours 1 B at 1.37 Å, 3 Eu at 2.36–2.63 Å
F ×4 at 0.5000 0.4797 0.2500; neighbours 3 Eu at 2.36–2.52 Å
F ×8 at 0.5521 0.8237 0.0396; neighbours 3 Eu at 2.28–2.58 Å
Volume 161.8 Å³ per formula unit, formation energy -4713 kJ/mol

---

TiTaNb2
Space group Imm2 (No. 44), 8 atoms in the conventional cell
Cell: a = 3.300 Å, b = 4.684 Å, c = 9.156 Å
Ta ×2 at 0.0000 0.0000 0.2445; neighbours 8 Nb at 2.82–3.27 Å, 4 Ti at 2.90–3.21 Å, 2 Ta at 3.30 Å
Ti ×2 at 0.0000 0.5000 0.0047; neighbours 8 Nb at 2.84–3.26 Å, 4 Ta at 2.90–3.21 Å, 2 Ti at 3.30 Å
Nb ×2 at 0.5000 0.0000 0.9942; neighbours 6 Nb at 2.73–3.36 Å, 4 Ta at 2.82–3.27 Å, 4 Ti at 2.87 Å
Nb ×2 at 0.5000 0.5000 0.2566; neighbours 6 Nb at 2.73–3.36 Å, 4 Ti at 2.84–3.26 Å, 4 Ta at 2.87 Å
Volume 70.8 Å³ per formula unit, formation energy 19 kJ/mol

---

P2O2F3
Space group P3c1 (No. 158), 84 atoms in the conventional cell
Cell: a = 12.735 Å, c = 9.153 Å
P ×2 at 0.0000 0.0000 0.9720; neighbours 4 O at 1.46–1.56 Å
P ×6 at 0.5541 0.7712 0.3508; neighbours 2 F at 1.57 Å, 1 O at 1.65 Å
P ×2 at 0.6667 0.3333 0.4164; neighbours 4 O at 1.46–1.56 Å
P ×6 at 0.2224 0.0977 0.7851; neighbours 2 F at 1.56 Å, 1 O at 1.64 Å
P ×6 at 0.6067 0.1179 0.0997; neighbours 2 F at 1.56 Å, 1 O at 1.65 Å
P ×2 at 0.3333 0.6667 0.5372; neighbours 4 O at 1.46–1.56 Å
O ×6 at 0.3092 0.5431 0.4733; neighbours 2 P at 1.56–1.65 Å
O ×6 at 0.5869 0.3834 0.4808; neighbours 2 P at 1.56–1.65 Å
O ×6 at 0.9667 0.8736 0.9085; neighbours 2 P at 1.56–1.64 Å
O ×2 at 0.0000 0.0000 0.1316; neighbours 1 P at 1.46 Å
O ×2 at 0.6667 0.3333 0.7568; neighbours 1 P at 1.46 Å
O ×2 at 0.3333 0.6667 0.1968; neighbours 1 P at 1.46 Å
F ×6 at 0.1159 0.4336 0.7660; neighbours 1 P at 1.57 Å
F ×6 at 0.4877 0.0789 0.1871; neighbours 1 P at 1.56 Å
F ×6 at 0.1773 0.3319 0.4514; neighbours 1 P at 1.57 Å
F ×6 at 0.8295 0.1666 0.8849; neighbours 1 P at 1.57 Å
F ×6 at 0.7901 0.7650 0.2000; neighbours 1 P at 1.56 Å
F ×6 at 0.9968 0.4462 0.4984; neighbours 1 P at 1.57 Å
Volume 107.1 Å³ per formula unit, formation energy -1567 kJ/mol

Crystal structure (±0.05 eV per atom)

### K3CrH6O6
Space group R-3c (No. 167), 96 atoms in the conventional cell
Cell: a = 10.582 Å, c = 11.011 Å
K ×18 at 0.0447 0.3333 0.5833; neighbours 8 O at 2.69–2.96 Å
Cr ×6 at 0.0000 0.0000 0.5000; neighbours 6 O at 2.01 Å
H ×36 at 0.9392 0.8437 0.6794; neighbours 1 O at 0.96 Å
O ×36 at 0.0135 0.1604 0.3936; neighbours 1 H at 0.96 Å, 1 Cr at 2.01 Å, 4 K at 2.69–2.96 Å
Volume 178.0 Å³ per formula unit, formation energy -24.99 eV per formula unit